Polymorphs of LaCu4Al (calculated, machine-learned potential, ±4 kJ/mol)

1) P-6m2, 98.7 Å³ per formula unit, relative energy 39.1 kJ/mol
   La: 3 Al at 3.08 Å, 15 Cu at 3.08–3.34 Å, 2 La at 4.01 Å
   Al: 9 Cu at 2.54–3.08 Å, 3 La at 3.08 Å
   Cu: 6 Cu at 2.52 Å, 3 Al at 3.08 Å, 3 La at 3.08 Å
   Cu: 6 Cu at 2.52–2.68 Å, 2 Al at 2.54 Å, 4 La at 3.34 Å

2) Cmmm, 98.1 Å³ per formula unit, relative energy 0.0 kJ/mol
   La: 14 Cu at 2.98–3.33 Å, 4 Al at 3.36 Å, 6 La at 4.18–5.17 Å
   Al: 8 Cu at 2.56–2.59 Å, 4 La at 3.36 Å
   Cu: 2 Al at 2.56 Å, 7 Cu at 2.58–3.03 Å, 3 La at 2.98–3.02 Å
   Cu: 6 Cu at 2.58–2.64 Å, 2 Al at 2.59 Å, 4 La at 3.33 Å

Polymorphs of LaCuPb (±7 meV/atom)

A) P6_3mc, 74.1 Å³ per formula unit, relative energy 0 meV/atom
   La: 6 Cu at 3.19–3.50 Å, 6 Pb at 3.26–3.41 Å, 8 La at 4.00–4.62 Å
   Cu: 3 Pb at 2.70 Å, 6 La at 3.19–3.50 Å
   Pb: 3 Cu at 2.70 Å, 6 La at 3.26–3.41 Å

B) P6_3/mmc, 74.6 Å³ per formula unit, relative energy 4 meV/atom
   La: 6 Cu at 3.35 Å, 6 Pb at 3.35 Å, 8 La at 4.07–4.60 Å
   Cu: 3 Pb at 2.66 Å, 6 La at 3.35 Å
   Pb: 3 Cu at 2.66 Å, 6 La at 3.35 Å

Polymorphs of LaCuSn

A) P-6m2, 73.7 Å³ per formula unit, energy above the lowest 46 meV/atom
   La: 6 Sn at 3.34 Å, 6 Cu at 3.34 Å, 8 La at 4.25–4.48 Å
   Cu: 3 Sn at 2.58 Å, 6 La at 3.34 Å
   Sn: 3 Cu at 2.58 Å, 6 La at 3.34 Å

B) P6_3/mmc, 73.4 Å³ per formula unit, energy above the lowest 0 meV/atom
   La: 6 Cu at 3.33 Å, 6 Sn at 3.33 Å, 8 La at 4.10–4.55 Å
   Cu: 3 Sn at 2.63 Å, 6 La at 3.33 Å
   Sn: 3 Cu at 2.63 Å, 6 La at 3.33 Å

Polymorphs of LaEuB12

1) P4/mmm, 142.7 Å³ per formula unit, energy above the lowest 0 meV/atom
   La: 24 B at 3.05 Å, 4 La at 4.15 Å, 2 Eu at 4.15 Å
   Eu: 24 B at 3.05 Å, 4 Eu at 4.15 Å, 2 La at 4.15 Å
   B: 5 B at 1.67–1.75 Å, 2 La at 3.05 Å, 2 Eu at 3.05 Å
   B: 5 B at 1.66–1.75 Å, 4 La at 3.05 Å
   B: 5 B at 1.67–1.75 Å, 4 Eu at 3.05 Å

2) Fm-3m, 142.6 Å³ per formula unit, energy above the lowest 0 meV/atom
   La: 24 B at 3.05 Å, 6 Eu at 4.15 Å
   Eu: 24 B at 3.05 Å, 6 La at 4.15 Å
   B: 5 B at 1.67–1.75 Å, 2 Eu at 3.05 Å, 2 La at 3.05 Å